# Crystal structures (computed, ±0.03 eV per atom)

ReF6
Space group Pnma (No. 62), 28 atoms in the conventional cell
Cell: a = 9.281 Å, b = 8.540 Å, c = 4.891 Å
Re ×4; neighbours 6 F at 1.82–1.84 Å
F ×4; neighbours 1 Re at 1.84 Å
F ×4; neighbours 1 Re at 1.84 Å
F ×8; neighbours 1 Re at 1.82 Å
F ×8; neighbours 1 Re at 1.82 Å
Volume 96.9 Å³ per formula unit, formation energy -14.39 eV per formula unit

ReSF4
Space group Pca2_1 (No. 29), 144 atoms in the conventional cell
Cell: a = 10.840 Å, b = 8.122 Å, c = 27.305 Å
Re ×4; neighbours 5 F at 1.87–2.22 Å, 1 S at 2.04 Å
Re ×4; neighbours 5 F at 1.87–2.25 Å, 1 S at 2.05 Å
Re ×4; neighbours 5 F at 1.87–2.22 Å, 1 S at 2.05 Å
Re ×4; neighbours 5 F at 1.86–2.25 Å, 1 S at 2.04 Å
Re ×4; neighbours 5 F at 1.86–2.23 Å, 1 S at 2.05 Å
Re ×4; neighbours 5 F at 1.85–2.26 Å, 1 S at 2.04 Å
S ×4; neighbours 1 Re at 2.04 Å
S ×4; neighbours 1 Re at 2.04 Å
S ×4; neighbours 1 Re at 2.04 Å
S ×4; neighbours 1 Re at 2.05 Å
S ×4; neighbours 1 Re at 2.05 Å
S ×4; neighbours 1 Re at 2.05 Å
F ×4; neighbours 2 Re at 1.96–2.23 Å
F ×4; neighbours 1 Re at 1.87 Å
F ×4; neighbours 1 Re at 1.88 Å
F ×4; neighbours 1 Re at 1.88 Å
F ×4; neighbours 2 Re at 1.94–2.26 Å
F ×4; neighbours 1 Re at 1.87 Å
F ×4; neighbours 2 Re at 1.95–2.25 Å
F ×4; neighbours 2 Re at 1.95–2.22 Å
F ×4; neighbours 1 Re at 1.88 Å
F ×4; neighbours 1 Re at 1.87 Å
F ×4; neighbours 1 Re at 1.87 Å
F ×4; neighbours 1 Re at 1.87 Å
F ×4; neighbours 2 Re at 1.96–2.25 Å
F ×4; neighbours 1 Re at 1.86 Å
F ×4; neighbours 1 Re at 1.85 Å
F ×4; neighbours 1 Re at 1.88 Å
F ×4; neighbours 1 Re at 1.87 Å
F ×4; neighbours 1 Re at 1.86 Å
F ×4; neighbours 1 Re at 1.87 Å
F ×4; neighbours 1 Re at 1.87 Å
F ×4; neighbours 1 Re at 1.88 Å
F ×4; neighbours 1 Re at 1.87 Å
F ×4; neighbours 1 Re at 1.88 Å
F ×4; neighbours 2 Re at 1.96–2.22 Å
Volume 100.2 Å³ per formula unit, formation energy -10.11 eV per formula unit

RhF5
Space group P2_1/c (No. 14), 48 atoms in the conventional cell
Cell: a = 5.390 Å, b = 9.760 Å, c = 12.118 Å, β = 99.83 °
Rh ×4; neighbours 6 F at 1.80–2.00 Å
Rh ×4; neighbours 6 F at 1.80–1.99 Å
F ×4; neighbours 1 Rh at 1.82 Å
F ×4; neighbours 1 Rh at 1.81 Å
F ×4; neighbours 1 Rh at 1.81 Å
F ×4; neighbours 1 Rh at 1.80 Å
F ×4; neighbours 2 Rh at 1.99 Å
F ×4; neighbours 2 Rh at 1.99 Å
F ×4; neighbours 1 Rh at 1.82 Å
F ×4; neighbours 1 Rh at 1.80 Å
F ×4; neighbours 1 Rh at 1.82 Å
F ×4; neighbours 1 Rh at 1.81 Å
Volume 78.5 Å³ per formula unit, formation energy -7.17 eV per formula unit

RhF6
Space group Pnma (No. 62), 28 atoms in the conventional cell
Cell: a = 9.191 Å, b = 8.385 Å, c = 4.854 Å
Rh ×4; neighbours 6 F at 1.82 Å
F ×4; neighbours 1 Rh at 1.82 Å
F ×4; neighbours 1 Rh at 1.82 Å
F ×8; neighbours 1 Rh at 1.82 Å
F ×8; neighbours 1 Rh at 1.82 Å
Volume 93.5 Å³ per formula unit, formation energy -7.16 eV per formula unit

Rh3F
Space group Fm-3m (No. 225), 16 atoms in the conventional cell
Cell: a = 5.919 Å
Rh ×8; neighbours 10 Rh at 2.56–2.96 Å
Rh ×4; neighbours 8 Rh at 2.56 Å
F ×4
Volume 51.9 Å³ per formula unit, formation energy 1.24 eV per formula unit

RhF6
Space group P1 (No. 1), 14 atoms in the conventional cell
Cell: a = 3.040 Å, b = 4.557 Å, c = 14.689 Å, α = 90.05 °, β = 90.24 °, γ = 90.14 °
Rh ×1; neighbours 6 F at 1.84–1.96 Å
Rh ×1; neighbours 6 F at 1.84–1.96 Å
F ×1
F ×1
F ×1; neighbours 2 Rh at 1.96 Å
F ×1
F ×1; neighbours 2 Rh at 1.96 Å
F ×1
F ×1; neighbours 1 Rh at 1.84 Å
F ×1; neighbours 2 Rh at 1.96 Å
F ×1; neighbours 1 Rh at 1.84 Å
F ×1; neighbours 2 Rh at 1.96 Å
F ×1; neighbours 1 Rh at 1.84 Å
F ×1; neighbours 1 Rh at 1.84 Å
Volume 101.8 Å³ per formula unit, formation energy -6.58 eV per formula unit